Crystal structures (calculated, machine-learned potential, ±1.2 kcal/mol per atom)

### Lu3Ir4Ge13
Space group Pm-3n (No. 223), 40 atoms in the conventional cell
Cell: a = 8.867 Å
Lu ×6 at 0.0000 0.5000 0.7500; neighbours 12 Ge at 3.07–3.20 Å, 4 Ir at 3.14 Å, 2 Lu at 4.43 Å
Ge ×2 at 0.5000 0.5000 0.5000
Ge ×24 at 0.8083 0.3560 0.5000; neighbours 2 Ir at 2.46 Å, 1 Ge at 2.55 Å, 3 Lu at 3.07–3.20 Å
Ir ×8 at 0.7500 0.2500 0.7500; neighbours 6 Ge at 2.46 Å, 3 Lu at 3.14 Å
Volume 348.6 Å³ per formula unit, formation energy -232 kcal/mol
Same arrangement of atoms: Ho3Rh4Ge13, Nd3Os4Ge13, Ho3Co4Ge13, Er3Ir4Ge13

### Mn3IrGe
Space group P2_13 (No. 198), 20 atoms in the conventional cell
Cell: a = 6.639 Å
Mn ×12 at 0.6206 0.7040 0.9561; neighbours 3 Ge at 2.68–2.84 Å, 3 Ir at 2.72–2.81 Å, 8 Mn at 2.76–3.43 Å
Ge ×4 at 0.4376 0.0624 0.9376; neighbours 3 Ir at 2.48 Å, 9 Mn at 2.68–2.84 Å
Ir ×4 at 0.8157 0.6843 0.3157; neighbours 3 Ge at 2.48 Å, 9 Mn at 2.72–2.81 Å
Volume 73.2 Å³ per formula unit, formation energy -28 kcal/mol
Same arrangement of atoms: Fe3NiSi, Mn3NiSi, Nb3AuZn, Mn3IrSi

### MnIrGe
Space group Pnma (No. 62), 12 atoms in the conventional cell
Cell: a = 6.221 Å, b = 3.973 Å, c = 7.322 Å
Mn ×4 at 0.0284 0.2500 0.1837; neighbours 5 Ge at 2.72–2.76 Å, 6 Ir at 2.87–2.99 Å, 4 Mn at 3.26–3.36 Å
Ge ×4 at 0.2710 0.2500 0.8752; neighbours 4 Ir at 2.42–2.49 Å, 5 Mn at 2.72–2.76 Å
Ir ×4 at 0.1633 0.2500 0.5578; neighbours 4 Ge at 2.42–2.49 Å, 6 Mn at 2.87–2.99 Å, 2 Ir at 2.97 Å
Volume 45.2 Å³ per formula unit, formation energy -25 kcal/mol

### NbIrGe
Space group Pnma (No. 62), 12 atoms in the conventional cell
Cell: a = 6.462 Å, b = 3.869 Å, c = 7.381 Å
Nb ×4 at 0.0256 0.2500 0.3228; neighbours 5 Ge at 2.69–2.79 Å, 6 Ir at 2.94–3.03 Å, 6 Nb at 3.27–3.87 Å
Ge ×4 at 0.7388 0.7500 0.3762; neighbours 4 Ir at 2.44–2.52 Å, 5 Nb at 2.69–2.79 Å
Ir ×4 at 0.3556 0.7500 0.4381; neighbours 4 Ge at 2.44–2.52 Å, 2 Ir at 2.84 Å, 6 Nb at 2.94–3.03 Å
Volume 46.1 Å³ per formula unit, formation energy -42 kcal/mol

### Nd2Ir3Ge5
Space group Ibam (No. 72), 40 atoms in the conventional cell
Cell: a = 10.167 Å, b = 11.808 Å, c = 6.007 Å
Nd ×8 at 0.2715 0.8669 0.5000; neighbours 10 Ge at 2.97–3.32 Å, 7 Ir at 3.13–3.51 Å, 4 Nd at 4.10–4.35 Å
Ge ×4 at 0.5000 0.0000 0.7500; neighbours 4 Ir at 2.51 Å, 4 Nd at 3.18 Å
Ge ×8 at 0.5000 0.2753 0.2500; neighbours 3 Ir at 2.46–2.65 Å, 2 Ge at 2.67 Å, 4 Nd at 3.24–3.32 Å
Ge ×8 at 0.8397 0.0993 0.0000; neighbours 3 Ir at 2.38–2.51 Å, 2 Ge at 2.67 Å, 4 Nd at 2.97–3.24 Å
Ir ×4 at 0.0000 0.0000 0.7500; neighbours 6 Ge at 2.51–2.65 Å, 2 Ir at 3.00 Å, 4 Nd at 3.51 Å
Ir ×8 at 0.6106 0.1411 0.0000; neighbours 5 Ge at 2.38–2.51 Å, 5 Nd at 3.13–3.45 Å
Volume 180.3 Å³ per formula unit, formation energy -189 kcal/mol

### NdIrGe
Space group Pnma (No. 62), 12 atoms in the conventional cell
Cell: a = 7.119 Å, b = 4.405 Å, c = 7.449 Å
Nd ×4 at 0.4880 0.2500 0.1971; neighbours 6 Ir at 2.97–3.29 Å, 6 Ge at 3.06–3.22 Å, 6 Nd at 3.65–4.40 Å
Ge ×4 at 0.3201 0.2500 0.5848; neighbours 4 Ir at 2.56–2.70 Å, 6 Nd at 3.06–3.22 Å
Ir ×4 at 0.6991 0.2500 0.5899; neighbours 4 Ge at 2.56–2.70 Å, 6 Nd at 2.97–3.29 Å
Volume 58.4 Å³ per formula unit, formation energy -63 kcal/mol